Crystal structures (computed, ±0.03 eV per atom)

RbCuCl3
Space group C2/c (No. 15), 40 atoms in the conventional cell
Cell: a = 11.915 Å, b = 6.833 Å, c = 12.209 Å, β = 91.99 °
Rb ×8 at 0.6664 0.9777 0.3721; neighbours 12 Cl at 3.30–4.12 Å
Cu ×4 at 0.0000 0.9552 0.2500; neighbours 6 Cl at 2.29–2.72 Å
Cu ×4 at 0.0000 0.0000 0.0000; neighbours 6 Cl at 2.28–2.76 Å
Cl ×8 at 0.9249 0.8004 0.8598; neighbours 2 Cu at 2.34 Å, 4 Rb at 3.44–4.12 Å
Cl ×8 at 0.8363 0.9811 0.0901; neighbours 2 Cu at 2.28–2.72 Å, 4 Rb at 3.30–4.05 Å
Cl ×8 at 0.5842 0.7769 0.6458; neighbours 2 Cu at 2.29–2.76 Å, 4 Rb at 3.35–3.77 Å
Volume 124.2 Å³ per formula unit, formation energy -6.95 eV per formula unit

---

CsMgFeF6
Space group Imma (No. 74), 36 atoms in the conventional cell
Cell: a = 7.218 Å, b = 7.327 Å, c = 10.284 Å
Cs ×4 at 0.5000 0.7500 0.6139; neighbours 18 F at 3.05–3.77 Å
Mg ×4 at 0.7500 0.2500 0.7500; neighbours 6 F at 1.93–1.99 Å
Fe ×4 at 0.0000 0.5000 0.5000; neighbours 6 F at 1.90–1.96 Å
F ×4 at 0.0000 0.7500 0.5667; neighbours 2 Fe at 1.96 Å, 3 Cs at 3.28–3.64 Å
F ×4 at 0.5000 0.2500 0.6830; neighbours 2 Mg at 1.93 Å, 3 Cs at 3.05–3.73 Å
F ×16 at 0.8105 0.9445 0.3777; neighbours 1 Fe at 1.90 Å, 1 Mg at 1.99 Å, 3 Cs at 3.17–3.77 Å
Volume 136.0 Å³ per formula unit, formation energy -28.77 eV per formula unit

Crystal structure (±0.03 eV/atom)

NaLi5Mn2C2P2O14
Space group P1 (No. 1), 52 atoms in the conventional cell
Cell: a = 6.577 Å, b = 8.547 Å, c = 9.889 Å, α = 91.13 °, β = 91.09 °, γ = 91.04 °
Na ×1 at 0.3015 0.8978 0.3688
Na ×1 at 0.5010 0.2456 0.3916
Li ×1 at 0.1413 0.9153 0.8525
Li ×1 at 0.0237 0.7220 0.5983
Li ×1 at 0.4421 0.6918 0.6313
Li ×1 at 0.0953 0.7039 0.1069
Li ×1 at 0.5615 0.8014 0.1225
Li ×1 at 0.5500 0.3037 0.8741
Li ×1 at 0.9813 0.2694 0.8956
Li ×1 at 0.9349 0.2898 0.3833
Li ×1 at 0.8427 0.0795 0.6546
Li ×1 at 0.7416 0.1260 0.1226
Mn ×1 at 0.7763 0.6564 0.8840
Mn ×1 at 0.7327 0.6457 0.3959
Mn ×1 at 0.2103 0.3321 0.6164
Mn ×1 at 0.2576 0.3441 0.1064
P ×1 at 0.2537 0.5759 0.8403
P ×1 at 0.2325 0.5657 0.3623
P ×1 at 0.7396 0.4214 0.6559
P ×1 at 0.7547 0.4306 0.1385
C ×1 at 0.7463 0.9839 0.8861
C ×1 at 0.7685 0.9699 0.3713
C ×1 at 0.2376 0.0235 0.6311
C ×1 at 0.2500 0.0264 0.1145
O ×1 at 0.2503 0.8769 0.6531
O ×1 at 0.2721 0.8803 0.1381
O ×1 at 0.6969 0.9443 0.0050
O ×1 at 0.8247 0.9430 0.4924
O ×1 at 0.8198 0.8824 0.8025
O ×1 at 0.6820 0.8582 0.2988
O ×1 at 0.1018 0.6790 0.9152
O ×1 at 0.4637 0.6542 0.8497
O ×1 at 0.0532 0.6697 0.4000
O ×1 at 0.4190 0.6427 0.4331
O ×1 at 0.1908 0.5654 0.6891
O ×1 at 0.7515 0.5923 0.6070
O ×1 at 0.2578 0.5625 0.2080
O ×1 at 0.7702 0.6020 0.0945
O ×1 at 0.2533 0.4070 0.8935
O ×1 at 0.7999 0.4261 0.8077
O ×1 at 0.2033 0.3953 0.4062
O ×1 at 0.7381 0.4294 0.2939
O ×1 at 0.5255 0.3525 0.6402
O ×1 at 0.8829 0.3132 0.5782
O ×1 at 0.5729 0.3399 0.0743
O ×1 at 0.9375 0.3325 0.0957
O ×1 at 0.1436 0.1106 0.7181
O ×1 at 0.3012 0.1279 0.2083
O ×1 at 0.3090 0.0878 0.5269
O ×1 at 0.1795 0.0732 0.0012
O ×1 at 0.7331 0.1252 0.8470
O ×1 at 0.7897 0.1047 0.3177
Volume 277.8 Å³ per formula unit, formation energy -2.321 eV/atom